Mixtures of solids and their lowest-energy products at 0 K (calculated, machine-learned potential)

Sc2S3 + 2 Tb ⟶ Sc + ScS + 2 TbS
Formation energies (eV): Sc2S3 -11.074; Tb 0.000; Sc 0.000; ScS -4.172; TbS -4.606.
ΔE = 1×(0.000) + 1×(-4.172) + 2×(-4.606) − 1×(-11.074) − 2×(0.000) ≈ -2.31 ± 0.2 eV

SnCl4 + ErCl3: no products of lower energy found

As2Te3 + 3 Eu ⟶ 2 As + 3 EuTe
Formation energies (eV): As2Te3 -0.040; Eu 0.000; As 0.000; EuTe -4.002.
ΔE = 2×(0.000) + 3×(-4.002) − 1×(-0.040) − 3×(0.000) ≈ -11.97 ± 0.3 eV


Median bond lengths in relaxed crystals

| bond | neighbours | average length, median (Å) | average length, middle 80% (Å) | crystals | example |
| --- | --- | --- | --- | --- | --- |
| Sc(III)–S | 6 | 2.57 | 2.54–2.58 | 17 | GdScS3 |
| Y(III)–S | 6 | 2.72 | 2.69–2.75 | 27 | AgYS2 |
| La(III)–S | 6 | 2.89 | 2.88–2.94 | 10 | Ba9La2S12 |


bond,neighbours,"average length, median (Å)","average length, middle 80% (Å)",crystals,example
Sc–S,6,2.57,2.54–2.59,72,NdScS3
Ti–S,6,2.45,2.42–2.52,211,CuAl2CrTi2S8
V–S,6,2.44,2.37–2.50,177,RbVP2S7
Cr–S,6,2.41,2.38–2.46,348,NiCr5S8
Mn–S,6,2.57,2.41–2.63,170,Mg2Mn3CrS8
Fe–S,6,2.47,2.30–2.55,169,Fe7S12
Co–S,6,2.33,2.25–2.51,114,Co5NiS8
Ni–S,6,2.39,2.29–2.48,115,ZnNi2S4
Cu–S,6,2.45,2.42–2.52,17,CuCrS4
Zn–S,6,2.51,2.45–2.58,28,ZnCr4S8